## Relaxed crystal structure (computed, ±0.05 eV/atom)

Er2AgTl
Space group Fm-3m (No. 225), 16 atoms in the conventional cell
Cell: a = 7.305 Å
Er ×8 at 0.7500 0.7500 0.7500; neighbours 4 Tl at 3.16 Å, 4 Ag at 3.16 Å, 6 Er at 3.65 Å
Tl ×4 at 0.5000 0.5000 0.0000; neighbours 8 Er at 3.16 Å
Ag ×4 at 0.0000 0.5000 0.0000; neighbours 8 Er at 3.16 Å
Volume 97.4 Å³ per formula unit, formation energy -0.408 eV/atom
Same arrangement of atoms: Ho2HgIn, Ca2CdGa, Nd2ZnHg, LiYb2Rh